Relaxed crystal structures (calculated, ±0.05 eV per atom)

### TcZn7
Space group Fm-3m (No. 225), 32 atoms in the conventional cell
Cell: a = 7.701 Å
Zn ×24; neighbours 10 Zn at 2.72 Å, 2 Tc at 2.72 Å
Zn ×4; neighbours 12 Zn at 2.72 Å
Tc ×4; neighbours 12 Zn at 2.72 Å
Volume 114.2 Å³ per formula unit, formation energy -0.52 eV per formula unit
Same arrangement of atoms: Mg7Y, Pt7Cu, Mg7Ti, MoZn7

---

### Te
Space group R-3m (No. 166), 3 atoms in the conventional cell
Cell: a = 4.469 Å, c = 5.420 Å
Te ×3; neighbours 6 Te at 3.15 Å
Volume 31.3 Å³ per formula unit, formation energy 0.07 eV per formula unit

---

### Te
Space group C2/m (No. 12), 2 atoms in the conventional cell
Cell: a = 4.560 Å, b = 4.348 Å, c = 3.152 Å, β = 90.41 °
Te ×2; neighbours 6 Te at 3.15 Å
Volume 31.3 Å³ per formula unit, formation energy 0.07 eV per formula unit

---

### Te
Space group P3_121 (No. 152), 3 atoms in the conventional cell
Cell: a = 4.406 Å, c = 5.913 Å
Te ×3; neighbours 2 Te at 2.84 Å
Volume 33.1 Å³ per formula unit, formation energy 0.00 eV per formula unit

---

### Th4UTe5
Space group P4/mmm (No. 123), 10 atoms in the conventional cell
Cell: a = 3.804 Å, c = 19.018 Å
Th ×2; neighbours 8 Te at 3.29–3.31 Å, 1 U at 3.77 Å, 5 Th at 3.80–3.82 Å
Th ×2; neighbours 8 Te at 3.29 Å, 6 Th at 3.80–3.83 Å
U ×1; neighbours 8 Te at 3.28 Å, 2 Th at 3.77 Å, 4 U at 3.80 Å
Te ×2; neighbours 4 U at 3.28 Å, 4 Th at 3.29 Å
Te ×2; neighbours 8 Th at 3.29 Å
Te ×1; neighbours 8 Th at 3.30 Å
Volume 275.2 Å³ per formula unit, formation energy -12.46 eV per formula unit
Same arrangement of atoms: La4CeZn5, MgNd5Al4

---

### Ti3Te4
Space group C2/m (No. 12), 14 atoms in the conventional cell
Cell: a = 14.311 Å, b = 3.790 Å, c = 6.956 Å, β = 118.53 °
Ti ×2; neighbours 6 Te at 2.75–2.81 Å, 4 Ti at 3.14–3.79 Å
Ti ×4; neighbours 6 Te at 2.71–2.96 Å, 5 Ti at 3.14–3.79 Å
Te ×4; neighbours 5 Ti at 2.81–2.96 Å
Te ×4; neighbours 4 Ti at 2.71–2.75 Å
Volume 165.7 Å³ per formula unit, formation energy -6.09 eV per formula unit